## Relaxed crystal structure (calculated, ±0.03 eV/atom)

VOF3
Space group P4_1 (No. 76), 20 atoms in the conventional cell
Cell: a = 5.677 Å, c = 7.825 Å
V ×4 at 0.4887 0.7931 0.0251; neighbours 2 O at 1.61–2.21 Å, 4 F at 1.70–2.10 Å
O ×4 at 0.5182 0.2422 0.7292; neighbours 2 V at 1.61–2.21 Å
F ×4 at 0.5208 0.7072 0.7656; neighbours 2 V at 1.91–2.10 Å
F ×4 at 0.7347 0.0141 0.4857; neighbours 1 V at 1.70 Å
F ×4 at 0.7281 0.9739 0.9967; neighbours 1 V at 1.72 Å
Volume 63.0 Å³ per formula unit, formation energy -2.560 eV/atom